## Crystal structures (calculated, ±5 kJ/mol per atom)

NaSn4P3O12
Space group R3c (No. 161), 120 atoms in the conventional cell
Cell: a = 9.533 Å, c = 24.072 Å
Na ×6 at 0.6667 0.3333 0.6711
Sn ×18 at 0.0757 0.6049 0.7245
Sn ×6 at 0.0000 0.0000 0.6899
P ×18 at 0.8851 0.2122 0.7638
O ×18 at 0.7724 0.0606 0.9399
O ×18 at 0.2077 0.8508 0.9862
O ×18 at 0.8200 0.8405 0.7447
O ×18 at 0.0828 0.2688 0.8867
Volume 315.8 Å³ per formula unit, formation energy -4193 kJ/mol
Same arrangement of atoms: NaGe4P3O12

BaZn2Sn2
Space group P4/nmm (No. 129), 10 atoms in the conventional cell, origin choice 2
Cell: a = 4.709 Å, c = 11.261 Å
Ba ×2 at 0.2500 0.2500 0.7575
Zn ×2 at 0.2500 0.2500 0.3636
Zn ×2 at 0.7500 0.2500 0.0000
Sn ×2 at 0.7500 0.7500 0.8714
Sn ×2 at 0.7500 0.2500 0.5000
Volume 124.9 Å³ per formula unit, formation energy -244 kJ/mol
Same arrangement of atoms: NpIr2Si2, PuPt2Si2, YPt2Si2, ErPt2Si2

RbCuFeF6
Space group Imma (No. 74), 36 atoms in the conventional cell
Cell: a = 6.955 Å, b = 7.415 Å, c = 10.491 Å
Rb ×4 at 0.5000 0.2500 0.6016
Fe ×4 at 0.0000 0.0000 0.5000
Cu ×4 at 0.7500 0.7500 0.7500
F ×4 at 0.0000 0.2500 0.5565
F ×4 at 0.5000 0.7500 0.6840
F ×16 at 0.8020 0.4548 0.3788
Volume 135.3 Å³ per formula unit, formation energy -2156 kJ/mol

Y2Ge2O7
Space group C2/m (No. 12), 22 atoms in the conventional cell
Cell: a = 6.973 Å, b = 9.101 Å, c = 4.931 Å, β = 102.02 °
Y ×4 at 0.5000 0.1942 0.5000
Ge ×4 at 0.2286 0.0000 0.9106
O ×8 at 0.2399 0.8421 0.7142
O ×4 at 0.3972 0.0000 0.2242
O ×2 at 0.5000 0.5000 0.0000
Volume 153.0 Å³ per formula unit, formation energy -3172 kJ/mol

Nd2Mo2O7
Space group Fd-3m (No. 227), 88 atoms in the conventional cell, origin choice 2
Cell: a = 10.405 Å
Nd ×16 at 0.2500 0.0000 0.2500
Mo ×16 at 0.5000 0.0000 0.0000
O ×48 at 0.8327 0.1250 0.1250
O ×8 at 0.8750 0.3750 0.3750
Volume 140.8 Å³ per formula unit, formation energy -2983 kJ/mol
Same arrangement of atoms: Nd2Pt2O7, Nd2Hf2O7, Er2Zr2O7, La2Pt2O7

Na3V2P2O10F
Space group Pm (No. 6), 72 atoms in the conventional cell
Cell: a = 6.372 Å, b = 20.907 Å, c = 6.374 Å, β = 90.15 °
Na ×2 at 0.2126 0.2503 0.7537
Na ×1 at 0.7147 0.5000 0.2521
Na ×2 at 0.2395 0.2505 0.2402
Na ×2 at 0.7535 0.2498 0.2170
Na ×1 at 0.7408 0.5000 0.7403
Na ×1 at 0.2526 0.5000 0.7160
Na ×1 at 0.5005 0.0000 0.2103
Na ×1 at 0.7511 0.0000 0.7175
Na ×1 at 0.2464 0.0000 0.7115
V ×2 at 0.5019 0.1508 0.5039
V ×2 at 0.0062 0.4004 0.0065
V ×2 at 0.0044 0.0982 0.0112
V ×2 at 0.5065 0.6503 0.5067
P ×2 at 0.9989 0.1251 0.4979
P ×2 at 0.4981 0.3750 0.9983
P ×2 at 0.4991 0.1255 0.9971
P ×2 at 0.9981 0.6249 0.4983
O ×2 at 0.0061 0.0793 0.3122
O ×2 at 0.1903 0.1702 0.4990
O ×2 at 0.8059 0.1687 0.4892
O ×2 at 0.4988 0.0729 0.5110
O ×2 at 0.9991 0.0833 0.6957
O ×2 at 0.4934 0.3295 0.8103
O ×2 at 0.4906 0.1699 0.8076
O ×2 at 0.6938 0.4179 0.9969
O ×2 at 0.3099 0.4204 0.9942
O ×2 at 0.0166 0.3227 0.0171
O ×2 at 0.0180 0.1760 0.0188
O ×2 at 0.6933 0.0821 0.9987
O ×2 at 0.3138 0.0784 0.9994
O ×2 at 0.4980 0.3323 0.1943
O ×2 at 0.4956 0.1689 0.1915
O ×2 at 0.9929 0.5795 0.3101
O ×2 at 0.1942 0.6676 0.4972
O ×2 at 0.8103 0.6705 0.4945
O ×2 at 0.5174 0.5726 0.5173
O ×2 at 0.9975 0.5821 0.6941
F ×2 at 0.4925 0.2501 0.4918
F ×1 at 0.9919 0.5000 0.9922
F ×1 at 0.9992 0.0000 0.9843
Volume 212.3 Å³ per formula unit, formation energy -4592 kJ/mol

WTe2Cl6
Space group P2_1/c (No. 14), 36 atoms in the conventional cell
Cell: a = 6.579 Å, b = 12.563 Å, c = 12.280 Å, β = 93.33 °
Te ×4 at 0.3451 0.5476 0.3751
Te ×4 at 0.6444 0.6322 0.5050
W ×4 at 0.8577 0.1332 0.6668
Cl ×4 at 0.9645 0.7854 0.7787
Cl ×4 at 0.1549 0.4486 0.1257
Cl ×4 at 0.5568 0.2748 0.2148
Cl ×4 at 0.0915 0.5754 0.6492
Cl ×4 at 0.8101 0.1943 0.4910
Cl ×4 at 0.3335 0.4849 0.8670
Volume 253.3 Å³ per formula unit, formation energy -619 kJ/mol

EuLu2O4
Space group Pnma (No. 62), 28 atoms in the conventional cell
Cell: a = 9.902 Å, b = 3.326 Å, c = 11.709 Å
Eu ×4 at 0.7533 0.2500 0.6504
Lu ×4 at 0.4217 0.2500 0.1092
Lu ×4 at 0.4252 0.2500 0.6118
O ×4 at 0.4239 0.2500 0.4234
O ×4 at 0.5170 0.2500 0.7833
O ×4 at 0.1236 0.2500 0.4798
O ×4 at 0.2102 0.2500 0.1700
Volume 96.4 Å³ per formula unit, formation energy -2523 kJ/mol